# Crystal structure (computed, ±0.7 kcal/mol per atom)

### FeAgTe2
Space group P-3m1 (No. 164), 12 atoms in the conventional cell
Cell: a = 8.423 Å, c = 4.623 Å
Fe ×3 at 0.5000 0.5000 0.0000; neighbours 4 Te at 2.59 Å, 2 Ag at 2.83 Å
Ag ×2 at 0.6667 0.3333 0.3113; neighbours 3 Fe at 2.83 Å, 6 Te at 2.93–3.38 Å
Ag ×1 at 0.0000 0.0000 0.5000; neighbours 6 Te at 2.95 Å
Te ×6 at 0.1869 0.8131 0.2565; neighbours 2 Fe at 2.59 Å, 3 Ag at 2.93–3.38 Å
Volume 94.7 Å³ per formula unit, formation energy 14 kcal/mol